## C4H12N2O9 polymorphs (calculated, ±17 kJ/mol)

1) Pnma, 229.3 Å³ per formula unit, energy above the lowest 4.1 kJ/mol
   H: 0 to 1 O at 0.98–1.01 Å, 0 to 1 N at 1.02–1.04 Å
   C: 2 O at 1.21–1.31 Å, 1 C at 1.55 Å
   N: 4 H at 1.02–1.04 Å
   O: 0 to 1 C at 1.21–1.31 Å, 0 to 2 H at 0.98–1.01 Å
2) P2_1/c, 230.4 Å³ per formula unit, energy above the lowest 0.0 kJ/mol
   H: 0 to 1 N at 1.02 Å, 0 to 1 O at 0.97–1.02 Å
   C: 2 O at 1.21–1.31 Å, 1 C at 1.55 Å
   N: 4 H at 1.02 Å
   O: 0 to 2 H at 0.97–1.02 Å, 0 to 1 C at 1.21–1.31 Å

* * *

## C4H7N9O6 polymorphs (±4 kcal/mol)

1) P2_1, 254.9 Å³ per formula unit, relative energy 2.2 kcal/mol
   H: 1 N at 1.01 Å
   C: 3 N at 1.32–1.46 Å
   N: 0 to 2 H at 1.01 Å, 1 to 2 C at 1.32–1.46 Å, 0 to 2 O at 1.22–1.25 Å
   O: 1 N at 1.22–1.25 Å
2) P2_1/c, 234.9 Å³ per formula unit, relative energy 0.0 kcal/mol
   H: 1 N at 1.01 Å
   C: 3 N at 1.31–1.43 Å
   N: 0 to 2 H at 1.01 Å, 1 to 2 C at 1.31–1.43 Å, 0 to 2 O at 1.22–1.25 Å
   O: 1 N at 1.22–1.25 Å

* * *

## C4N8TeS4Cl2O2 polymorphs (±14 kJ/mol)

A) P1, 364.9 Å³ per formula unit, relative energy 64.5 kJ/mol; a = 7.015 Å, b = 9.276 Å, c = 11.639 Å, α = 89.9 °, β = 89.9 °, γ = 74.5 °
   Te: 3 N at 1.94–2.37 Å, 1 O at 2.42 Å, 1 S at 2.57 Å
   C: 2 N at 1.17–1.40 Å, 0 to 1 S at 1.79–1.84 Å
   S: 0 to 1 O at 1.46–1.52 Å, 0 to 1 C at 1.79–1.84 Å, 0 to 1 S at 2.39 Å, 0 to 2 N at 1.56–1.64 Å, 0 to 1 Te at 2.57 Å
   N: 1 C at 1.17–1.40 Å, 0 to 1 S at 1.56–1.64 Å, 0 to 1 Te at 1.94–2.37 Å, 0 to 1 Cl at 1.70 Å
   Cl: 1 N at 1.70 Å
   O: 1 S at 1.46–1.52 Å, 0 to 1 Te at 2.42 Å
B) P1, 370.5 Å³ per formula unit, relative energy 151.2 kJ/mol; a = 7.137 Å, b = 9.299 Å, c = 11.860 Å, α = 88.9 °, β = 88.9 °, γ = 70.3 °
   Te: 3 N at 1.93–2.36 Å, 1 S at 2.59 Å
   C: 2 N at 1.17–1.40 Å, 0 to 1 S at 1.81–1.91 Å
   S: 0 to 1 O at 1.46–1.50 Å, 0 to 1 C at 1.81–1.91 Å, 1 S at 2.28–2.52 Å, 0 to 2 N at 1.57–1.65 Å, 0 to 1 Te at 2.59 Å
   N: 1 C at 1.17–1.40 Å, 0 to 1 Te at 1.93–2.36 Å, 0 to 1 S at 1.57–1.65 Å, 0 to 1 Cl at 1.66–1.72 Å
   Cl: 1 N at 1.66–1.72 Å
   O: 1 S at 1.46–1.50 Å
C) Pc, 422.7 Å³ per formula unit, relative energy 0.0 kJ/mol; a = 7.128 Å, b = 12.453 Å, c = 9.537 Å, β = 93.1 °
   Te: 3 S at 2.49–2.84 Å
   C: 1 to 2 N at 1.16–1.35 Å, 0 to 1 S at 1.68 Å
   S: 0 to 1 C at 1.68 Å, 0 to 1 Te at 2.49–2.84 Å, 0 to 1 N at 1.59–1.67 Å, 0 to 1 Cl at 2.04–2.13 Å
   N: 0 to 1 O at 1.10–1.17 Å, 0 to 1 N at 1.48 Å, 0 to 1 C at 1.16–1.35 Å, 0 to 1 S at 1.59–1.67 Å
   Cl: 1 S at 2.04–2.13 Å
   O: 1 N at 1.10–1.17 Å